# Crystal structures (computed, ±0.03 eV/atom)

Na4Co7O14
Space group P6_3/m (No. 176), 50 atoms in the conventional cell
Cell: a = 7.411 Å, c = 10.974 Å
Na ×2 at 0.0000 0.0000 0.7500; neighbours 6 O at 2.39 Å
Na ×6 at 0.4083 0.9561 0.7500; neighbours 6 O at 2.27–2.57 Å
Co ×12 at 0.8564 0.2848 0.4986; neighbours 6 O at 1.87–1.91 Å
Co ×2 at 0.0000 0.0000 0.0000; neighbours 6 O at 1.89 Å
O ×4 at 0.6667 0.3333 0.0946; neighbours 3 Co at 1.91 Å, 3 Na at 2.57 Å
O ×12 at 0.4771 0.3805 0.9144; neighbours 3 Co at 1.87 Å, 1 Na at 2.27 Å
O ×12 at 0.1918 0.9548 0.9100; neighbours 3 Co at 1.89 Å, 2 Na at 2.38 Å
Volume 261.0 Å³ per formula unit, formation energy -1.446 eV/atom

Na3CoO3
Space group P2_13 (No. 198), 28 atoms in the conventional cell
Cell: a = 7.423 Å
Na ×4 at 0.5327 0.5327 0.5327; neighbours 3 O at 2.35 Å
Na ×4 at 0.7097 0.7903 0.2097; neighbours 6 O at 2.31–2.81 Å
Na ×4 at 0.7345 0.2345 0.2655; neighbours 6 O at 2.23–3.03 Å
Co ×4 at 0.4781 0.5219 0.0219; neighbours 3 O at 1.77 Å
O ×12 at 0.5008 0.7254 0.9009; neighbours 1 Co at 1.77 Å, 5 Na at 2.23–3.03 Å
Volume 102.2 Å³ per formula unit, formation energy -1.447 eV/atom

NaCo3O6
Space group P1 (No. 1), 20 atoms in the conventional cell
Cell: a = 5.620 Å, b = 6.155 Å, c = 6.640 Å, α = 99.25 °, β = 90.48 °, γ = 115.60 °
Na ×1 at 0.2633 0.5847 0.8335; neighbours 8 O at 2.25–2.99 Å
Na ×1 at 0.1893 0.6978 0.4284; neighbours 7 O at 2.25–2.91 Å
Co ×1 at 0.4726 0.2635 0.3793; neighbours 5 O at 1.81–2.11 Å
Co ×1 at 0.7474 0.5486 0.7781; neighbours 4 O at 1.78–1.88 Å, 1 Co at 2.47 Å
Co ×1 at 0.6774 0.6699 0.1372; neighbours 4 O at 1.80–1.92 Å, 1 Co at 2.47 Å
Co ×1 at 0.8775 0.2486 0.0966; neighbours 5 O at 1.77–2.04 Å
Co ×1 at 0.8123 0.9604 0.6018; neighbours 5 O at 1.94–2.24 Å
Co ×1 at 0.2347 0.0796 0.9514; neighbours 6 O at 1.87–1.98 Å
O ×1 at 0.0932 0.0339 0.3701; neighbours 1 O at 1.49 Å, 2 Co at 1.98–2.17 Å, 1 Na at 2.44 Å
O ×1 at 0.4959 0.2260 0.7766; neighbours 1 O at 1.44 Å, 2 Co at 1.87 Å, 1 Na at 2.99 Å
O ×1 at 0.3921 0.3738 0.1556; neighbours 3 Co at 1.86–1.92 Å, 1 Na at 2.91 Å
O ×1 at 0.5591 0.5984 0.5776; neighbours 3 Co at 1.84–2.11 Å, 2 Na at 2.37–2.63 Å
O ×1 at 0.5115 0.0864 0.5847; neighbours 1 O at 1.44 Å, 2 Co at 1.94–2.15 Å, 1 Na at 2.35 Å
O ×1 at 0.4449 0.8026 0.1675; neighbours 1 O at 1.47 Å, 1 Co at 1.81 Å, 2 Na at 2.25–2.36 Å
O ×1 at 0.8177 0.3355 0.3512; neighbours 2 Co at 1.77–1.81 Å, 1 Na at 2.28 Å
O ×1 at 0.0484 0.8020 0.7439; neighbours 3 Co at 1.78–2.24 Å, 2 Na at 2.29–2.34 Å
O ×1 at 0.5005 0.9784 0.0290; neighbours 1 O at 1.47 Å, 2 Co at 1.94–2.04 Å, 1 Na at 2.35 Å
O ×1 at 0.9717 0.9867 0.1574; neighbours 1 O at 1.49 Å, 3 Co at 1.92–2.00 Å
O ×1 at 0.8856 0.5331 0.0309; neighbours 3 Co at 1.80–1.88 Å, 2 Na at 2.43–2.91 Å
O ×1 at 0.0051 0.1903 0.8491; neighbours 3 Co at 1.84–1.94 Å, 1 Na at 2.25 Å
Volume 101.8 Å³ per formula unit, formation energy -0.927 eV/atom